Relaxed crystal structure (calculated, machine-learned potential, ±0.03 eV/atom)

### Li3Ti8O16
Space group P-4m2 (No. 115), 27 atoms in the conventional cell
Cell: a = 5.908 Å, c = 8.358 Å
Li ×1 at 0.5000 0.5000 0.0000; neighbours 4 O at 1.98 Å
Li ×2 at 0.0000 0.5000 0.7468; neighbours 4 O at 1.98–2.01 Å
Ti ×4 at 0.2491 0.0000 0.8720; neighbours 6 O at 1.93–2.01 Å
Ti ×4 at 0.7536 0.5000 0.3762; neighbours 6 O at 1.96–2.01 Å
O ×4 at 0.2260 0.5000 0.1366; neighbours 1 Li at 1.98 Å, 3 Ti at 2.00 Å
O ×4 at 0.7196 0.0000 0.6416; neighbours 3 Ti at 1.93–1.96 Å
O ×4 at 0.7750 0.0000 0.1117; neighbours 3 Ti at 1.99–2.01 Å, 1 Li at 2.01 Å
O ×4 at 0.2758 0.5000 0.6122; neighbours 1 Li at 1.98 Å, 3 Ti at 1.98–2.00 Å
Volume 291.8 Å³ per formula unit, formation energy -3.087 eV/atom